# Relaxed crystal structures (computed, ±1.5 kcal/mol per atom)

### Na3Tc
Space group Fm-3m (No. 225), 16 atoms in the conventional cell
Cell: a = 7.550 Å
Na ×8 at 0.2500 0.2500 0.7500; neighbours 10 Na at 3.27–3.78 Å, 4 Tc at 3.27 Å
Na ×4 at 0.0000 0.0000 0.0000; neighbours 8 Na at 3.27 Å, 6 Tc at 3.78 Å
Tc ×4 at 0.0000 0.0000 0.5000; neighbours 14 Na at 3.27–3.78 Å
Volume 107.6 Å³ per formula unit, formation energy 98 kcal/mol

### Li2AcSn
Space group Fm-3m (No. 225), 16 atoms in the conventional cell
Cell: a = 7.124 Å
Li ×8 at 0.2500 0.7500 0.7500; neighbours 4 Ac at 3.08 Å, 4 Sn at 3.08 Å
Ac ×4 at 0.0000 0.5000 0.0000; neighbours 8 Li at 3.08 Å, 6 Sn at 3.56 Å, 12 Ac at 5.04 Å
Sn ×4 at 0.0000 0.0000 0.0000; neighbours 8 Li at 3.08 Å, 6 Ac at 3.56 Å
Volume 90.4 Å³ per formula unit, formation energy -42 kcal/mol

### Tm2Mn3Si5
Space group P4/mnc (No. 128), 40 atoms in the conventional cell
Cell: a = 10.496 Å, c = 5.368 Å
Tm ×8 at 0.7378 0.5742 0.0000; neighbours 9 Si at 2.75–3.08 Å, 7 Mn at 3.04–3.52 Å, 4 Tm at 3.70–3.87 Å
Mn ×4 at 0.0000 0.5000 0.2500; neighbours 6 Si at 2.37–2.61 Å, 2 Mn at 2.68 Å, 4 Tm at 3.16 Å
Mn ×8 at 0.8576 0.8794 0.0000; neighbours 6 Si at 2.37–2.40 Å, 2 Mn at 2.77 Å, 5 Tm at 3.04–3.52 Å
Si ×4 at 0.5000 0.5000 0.2421; neighbours 4 Mn at 2.40 Å, 1 Si at 2.60 Å, 4 Tm at 2.92 Å
Si ×8 at 0.1760 0.6760 0.2500; neighbours 3 Mn at 2.40–2.61 Å, 2 Si at 2.50 Å, 4 Tm at 3.02–3.08 Å
Si ×8 at 0.9750 0.6845 0.0000; neighbours 4 Mn at 2.37–2.39 Å, 2 Si at 2.50 Å, 3 Tm at 2.75–2.85 Å
Volume 147.8 Å³ per formula unit, formation energy -139 kcal/mol

### MgY2Ge2
Space group P4/mbm (No. 127), 10 atoms in the conventional cell
Cell: a = 7.219 Å, c = 4.218 Å
Y ×4 at 0.3228 0.1772 0.5000; neighbours 6 Ge at 2.93–3.05 Å, 4 Mg at 3.39 Å, 7 Y at 3.62–4.22 Å
Mg ×2 at 0.0000 0.0000 0.0000; neighbours 4 Ge at 2.86 Å, 8 Y at 3.39 Å
Ge ×4 at 0.6235 0.1235 0.0000; neighbours 1 Ge at 2.52 Å, 2 Mg at 2.86 Å, 6 Y at 2.93–3.05 Å
Volume 109.9 Å³ per formula unit, formation energy -102 kcal/mol

### RbTbO3
Space group Pm-3m (No. 221), 5 atoms in the conventional cell
Cell: a = 4.279 Å
Rb ×1 at 0.0000 0.0000 0.0000; neighbours 12 O at 3.03 Å
Tb ×1 at 0.5000 0.5000 0.5000; neighbours 6 O at 2.14 Å
O ×3 at 0.5000 0.5000 0.0000; neighbours 2 Tb at 2.14 Å, 4 Rb at 3.03 Å
Volume 78.3 Å³ per formula unit, formation energy -266 kcal/mol

### CaScRh2
Space group Fm-3m (No. 225), 16 atoms in the conventional cell
Cell: a = 6.560 Å
Ca ×4 at 0.0000 0.5000 0.0000; neighbours 8 Rh at 2.84 Å, 6 Sc at 3.28 Å
Sc ×4 at 0.5000 0.5000 0.0000; neighbours 8 Rh at 2.84 Å, 6 Ca at 3.28 Å
Rh ×8 at 0.2500 0.7500 0.7500; neighbours 4 Sc at 2.84 Å, 4 Ca at 2.84 Å, 6 Rh at 3.28 Å
Volume 70.6 Å³ per formula unit, formation energy -52 kcal/mol